# Rb3Pr polymorphs (computed, ±0.6 kcal/mol)

a) Fm-3m, 274.9 Å³ per formula unit, relative energy 23.8 kcal/mol
   Rb: 10 Rb at 4.47–5.16 Å, 4 Pr at 4.47 Å
   Rb: 8 Rb at 4.47 Å, 6 Pr at 5.16 Å
   Pr: 14 Rb at 4.47–5.16 Å
b) P2_1/m, 269.9 Å³ per formula unit, relative energy 0.0 kcal/mol
   Rb: 9 Rb at 4.13–5.10 Å, 3 Pr at 4.23–4.28 Å
   Rb: 9 Rb at 4.13–4.98 Å, 2 Pr at 4.39 Å
   Rb: 8 Rb at 4.13–5.10 Å, 2 Pr at 4.54 Å
   Pr: 4 Pr at 3.43–4.13 Å, 7 Rb at 4.23–4.54 Å

* * *

# Rb3Pu polymorphs (±3 kJ/mol)

1) R-3m, 276.9 Å³ per formula unit, energy above the lowest 0.1 kJ/mol; a = 9.224 Å, c = 11.271 Å
   Rb (0.667, 0.833, 0.333): 8 Rb at 4.61 Å, 4 Pu at 4.61 Å
   Pu (0.667, 0.333, 0.333): 12 Rb at 4.61 Å

2) Pm-3m, 280.4 Å³ per formula unit, energy above the lowest 0.0 kJ/mol; a = 6.545 Å
   Rb (0.000, 0.500, 0.000): 4 Pu at 4.63 Å, 8 Rb at 4.63 Å
   Pu (0.500, 0.500, 0.500): 12 Rb at 4.63 Å

* * *

# Rb3RuF12 polymorphs (±10 kJ/mol)

a) P1, 271.5 Å³ per formula unit, energy above the lowest 0.0 kJ/mol
   Rb: 12 to 13 F at 2.78–3.61 Å
   Ru: 6 F at 1.84–1.87 Å
   F: 0 to 1 Ru at 1.84–1.87 Å, 1 to 4 Rb at 2.78–3.61 Å

b) P1, 289.7 Å³ per formula unit, energy above the lowest 17.0 kJ/mol
   Rb: 9 to 11 F at 2.71–3.27 Å
   Ru: 6 F at 1.85–1.87 Å
   F: 1 to 4 Rb at 2.71–3.27 Å, 0 to 1 Ru at 1.85–1.87 Å

* * *

# Rb3RuF6 polymorphs (±7 meV/atom)

a) I4/mmm, 188.6 Å³ per formula unit, energy above the lowest 0 meV/atom
   Rb: 12 F at 3.22–3.24 Å
   Rb: 6 F at 2.57 Å
   Ru: 6 F at 1.96–2.02 Å
   F: 1 Ru at 1.96 Å, 5 Rb at 2.57–3.24 Å
   F: 1 Ru at 2.02 Å, 5 Rb at 2.57–3.22 Å
b) R-3m, 299.0 Å³ per formula unit, energy above the lowest 67 meV/atom
   Rb: 6 F at 2.74–2.92 Å
   Ru: 6 F at 2.00 Å
   F: 1 Ru at 2.00 Å, 3 Rb at 2.74–2.92 Å